Crystal structures (computed, machine-learned potential, ±0.05 eV/atom)

H5N2Cl
Space group Fdd2 (No. 43), 128 atoms in the conventional cell
Cell: a = 19.726 Å, b = 25.703 Å, c = 2.437 Å
H ×16 at 0.1283 0.3115 0.9689; neighbours 1 N at 1.03 Å
H ×16 at 0.1363 0.1863 0.0048; neighbours 1 N at 1.01 Å
H ×16 at 0.0695 0.2313 0.9798; neighbours 1 N at 1.03 Å
H ×16 at 0.0538 0.1629 0.9877; neighbours 1 N at 1.01 Å
H ×16 at 0.4454 0.1603 0.9631; neighbours 1 N at 1.02 Å
N ×16 at 0.0772 0.3039 0.9650; neighbours 2 H at 1.02 Å
N ×16 at 0.0860 0.1934 0.9762; neighbours 3 H at 1.01–1.03 Å
Cl ×16 at 0.0017 0.0785 0.9948; neighbours 2 Cl at 2.44 Å
Volume 77.2 Å³ per formula unit, formation energy 0.028 eV/atom

MgH8B2P2O13
Space group P2_1/c (No. 14), 104 atoms in the conventional cell
Cell: a = 7.707 Å, b = 14.567 Å, c = 8.162 Å, β = 90.62 °
Mg ×4 at 0.7478 0.4632 0.7976; neighbours 6 O at 2.03–2.18 Å
B ×4 at 0.4165 0.7177 0.0562; neighbours 4 O at 1.45–1.48 Å
B ×4 at 0.9169 0.6638 0.7684; neighbours 4 O at 1.44–1.48 Å
P ×4 at 0.0682 0.7134 0.0623; neighbours 4 O at 1.50–1.54 Å
P ×4 at 0.5667 0.8397 0.2700; neighbours 4 O at 1.50–1.54 Å
H ×4 at 0.4586 0.1346 0.2757; neighbours 1 O at 0.97 Å
H ×4 at 0.0451 0.5484 0.8315; neighbours 1 O at 0.97 Å
H ×4 at 0.7419 0.9934 0.9763; neighbours 1 O at 0.98 Å
H ×4 at 0.6966 0.0978 0.9847; neighbours 1 O at 0.97 Å
H ×4 at 0.7788 0.9463 0.5763; neighbours 1 O at 0.96 Å
H ×4 at 0.6475 0.0241 0.6164; neighbours 1 O at 0.98 Å
H ×4 at 0.7362 0.8389 0.9277; neighbours 1 O at 0.97 Å
H ×4 at 0.8621 0.8810 0.8058; neighbours 1 O at 0.98 Å
O ×4 at 0.5469 0.9406 0.2984; neighbours 1 P at 1.50 Å, 1 Mg at 2.09 Å
O ×4 at 0.0484 0.8043 0.1549; neighbours 1 B at 1.46 Å, 1 P at 1.53 Å
O ×4 at 0.0528 0.6297 0.1691; neighbours 1 P at 1.50 Å, 1 Mg at 2.06 Å
O ×4 at 0.5493 0.7825 0.4277; neighbours 1 B at 1.47 Å, 1 P at 1.54 Å
O ×4 at 0.4336 0.8074 0.1404; neighbours 1 B at 1.48 Å, 1 P at 1.54 Å
O ×4 at 0.9310 0.7852 0.4244; neighbours 1 B at 1.48 Å, 1 P at 1.54 Å
O ×4 at 0.7536 0.2168 0.5224; neighbours 1 B at 1.45 Å, 1 P at 1.54 Å
O ×4 at 0.7453 0.8148 0.1988; neighbours 1 B at 1.47 Å, 1 P at 1.54 Å
O ×4 at 0.5681 0.1395 0.3354; neighbours 1 H at 0.97 Å, 1 B at 1.45 Å, 1 Mg at 2.06 Å
O ×4 at 0.9309 0.5661 0.7908; neighbours 1 H at 0.97 Å, 1 B at 1.44 Å, 1 Mg at 2.06 Å
O ×4 at 0.7365 0.0462 0.0493; neighbours 2 H at 0.97 Å, 1 Mg at 2.03 Å
O ×4 at 0.7572 0.0109 0.5604; neighbours 2 H at 0.96–0.98 Å, 1 Mg at 2.18 Å
O ×4 at 0.7468 0.8896 0.8517; neighbours 2 H at 0.97 Å
Volume 229.1 Å³ per formula unit, formation energy -2.015 eV/atom

Li4Mn3Ti3Nb2O16
Space group Cm (No. 8), 56 atoms in the conventional cell
Cell: a = 10.503 Å, b = 5.947 Å, c = 9.724 Å, β = 91.08 °
Li ×2 at 0.3373 0.0000 0.0935; neighbours 4 O at 1.96–1.99 Å
Li ×2 at 0.4978 0.5000 0.0143; neighbours 4 O at 1.80–2.04 Å
Li ×2 at 0.4915 0.5000 0.5081; neighbours 4 O at 1.81–2.02 Å
Li ×2 at 0.1740 0.5000 0.5920; neighbours 4 O at 1.95–2.18 Å
Ti ×2 at 0.3239 0.5000 0.2658; neighbours 6 O at 1.87–2.24 Å
Ti ×4 at 0.4064 0.7508 0.7815; neighbours 6 O at 1.83–2.16 Å
Mn ×2 at 0.1668 0.0000 0.7885; neighbours 6 O at 2.06–2.17 Å
Mn ×4 at 0.0860 0.2530 0.2950; neighbours 6 O at 2.03–2.28 Å
Nb ×2 at 0.3349 0.0000 0.5031; neighbours 6 O at 1.87–2.17 Å
Nb ×2 at 0.1491 0.5000 0.0119; neighbours 6 O at 1.85–2.28 Å
O ×4 at 0.4092 0.7550 0.4105; neighbours 1 Nb at 1.89 Å, 1 Li at 1.98 Å, 1 Mn at 2.19 Å, 1 Ti at 2.24 Å
O ×2 at 0.4793 0.0000 0.6651; neighbours 2 Ti at 2.02 Å, 1 Nb at 2.17 Å, 1 Li at 2.18 Å
O ×2 at 0.3488 0.0000 0.8924; neighbours 2 Ti at 1.94 Å, 1 Li at 1.96 Å, 1 Mn at 2.15 Å
O ×2 at 0.4894 0.5000 0.6938; neighbours 1 Li at 1.81 Å, 2 Ti at 1.93 Å, 1 Mn at 2.06 Å
O ×2 at 0.4897 0.5000 0.1993; neighbours 1 Li at 1.80 Å, 1 Ti at 1.87 Å, 2 Mn at 2.03 Å
O ×4 at 0.2709 0.7686 0.6605; neighbours 1 Ti at 1.83 Å, 1 Li at 2.00 Å, 1 Mn at 2.17 Å, 1 Nb at 2.17 Å
O ×2 at 0.3358 0.5000 0.8956; neighbours 2 Ti at 2.01 Å, 1 Li at 2.04 Å, 1 Nb at 2.28 Å
O ×2 at 0.1689 0.0000 0.4311; neighbours 1 Nb at 1.87 Å, 1 Li at 2.02 Å, 2 Mn at 2.17 Å
O ×4 at 0.2504 0.2841 0.1472; neighbours 1 Ti at 1.88 Å, 1 Li at 1.99 Å, 1 Nb at 2.11 Å, 1 Mn at 2.28 Å
O ×2 at 0.1893 0.5000 0.3928; neighbours 1 Ti at 1.89 Å, 1 Li at 1.95 Å, 2 Mn at 2.05 Å
O ×4 at 0.0779 0.2557 0.9070; neighbours 1 Nb at 1.92 Å, 1 Li at 2.04 Å, 1 Mn at 2.13 Å, 1 Ti at 2.16 Å
O ×2 at 0.0219 0.5000 0.1414; neighbours 1 Nb at 1.85 Å, 1 Li at 1.99 Å, 2 Mn at 2.19 Å
Volume 303.6 Å³ per formula unit, formation energy -2.735 eV/atom

SrIF
Space group P4/nmm (No. 129), 6 atoms in the conventional cell, origin choice 2
Cell: a = 4.215 Å, c = 8.842 Å
Sr ×2 at 0.2500 0.2500 0.1509; neighbours 4 F at 2.49 Å, 5 I at 3.38–4.27 Å
I ×2 at 0.2500 0.2500 0.6681; neighbours 5 Sr at 3.38–4.27 Å
F ×2 at 0.2500 0.7500 0.0000; neighbours 4 Sr at 2.49 Å
Volume 78.5 Å³ per formula unit, formation energy -3.156 eV/atom

MgSc2S4
Space group Pca2_1 (No. 29), 56 atoms in the conventional cell
Cell: a = 12.041 Å, b = 7.131 Å, c = 12.262 Å
Mg ×4 at 0.6060 0.3740 0.6869; neighbours 6 S at 2.51–2.61 Å
Mg ×4 at 0.6285 0.8737 0.3235; neighbours 6 S at 2.53–2.58 Å
Sc ×4 at 0.6068 0.8772 0.6866; neighbours 6 S at 2.53–2.58 Å
Sc ×4 at 0.6311 0.3772 0.3265; neighbours 6 S at 2.52–2.62 Å
Sc ×4 at 0.6318 0.6244 0.9870; neighbours 7 S at 2.56–2.81 Å
Sc ×4 at 0.6315 0.1248 0.9880; neighbours 7 S at 2.56–2.80 Å
S ×4 at 0.5134 0.8724 0.8753; neighbours 4 Sc at 2.56–2.68 Å, 1 Mg at 2.57 Å
S ×4 at 0.5393 0.3714 0.1328; neighbours 4 Sc at 2.58–2.77 Å, 1 Mg at 2.61 Å
S ×4 at 0.5144 0.3773 0.8742; neighbours 3 Sc at 2.54–2.68 Å, 2 Mg at 2.55 Å
S ×4 at 0.5384 0.8772 0.1328; neighbours 3 Sc at 2.56–2.78 Å, 2 Mg at 2.58 Å
S ×4 at 0.7175 0.8746 0.5112; neighbours 3 Sc at 2.53–2.56 Å, 1 Mg at 2.54 Å
S ×4 at 0.7178 0.3746 0.5136; neighbours 1 Mg at 2.51 Å, 3 Sc at 2.52–2.56 Å
S ×4 at 0.7279 0.1244 0.7803; neighbours 3 Sc at 2.54–2.80 Å, 2 Mg at 2.54–2.57 Å
S ×4 at 0.7285 0.6258 0.7783; neighbours 3 Sc at 2.52–2.81 Å, 2 Mg at 2.53–2.58 Å
Volume 131.6 Å³ per formula unit, formation energy -2.033 eV/atom

PbS
Space group P6_3mc (No. 186), 4 atoms in the conventional cell
Cell: a = 4.036 Å, c = 7.492 Å
Pb ×2 at 0.0000 0.0000 0.4850; neighbours 6 S at 2.81–3.19 Å
S ×2 at 0.3333 0.6667 0.6942; neighbours 6 Pb at 2.81–3.19 Å
Volume 52.9 Å³ per formula unit, formation energy -0.437 eV/atom

Crystal structures (±5 kJ/mol per atom)

Yb3Re
Space group Fm-3m (No. 225), 16 atoms in the conventional cell
Cell: a = 7.136 Å
Yb ×8 at 0.2500 0.7500 0.7500; neighbours 10 Yb at 3.09–3.57 Å, 4 Re at 3.09 Å
Yb ×4 at 0.0000 0.5000 0.0000; neighbours 8 Yb at 3.09 Å, 6 Re at 3.57 Å
Re ×4 at 0.0000 0.5000 0.5000; neighbours 14 Yb at 3.09–3.57 Å
Volume 90.9 Å³ per formula unit, formation energy 203 kJ/mol
Same arrangement of atoms: Cs3Ac, HoTa3, MgTi3, Rb3Hf

NaV5O8
Space group C2/c (No. 15), 56 atoms in the conventional cell
Cell: a = 15.039 Å, b = 2.977 Å, c = 14.173 Å, β = 106.41 °
Na ×4 at 0.0000 0.9421 0.7500; neighbours 6 O at 2.49–2.91 Å
V ×4 at 0.0000 0.5000 0.5000; neighbours 6 O at 1.96–2.04 Å
V ×8 at 0.1539 0.9895 0.4661; neighbours 6 O at 1.93–2.19 Å, 1 V at 2.74 Å
V ×8 at 0.2036 0.9981 0.1673; neighbours 6 O at 1.92–2.15 Å, 3 V at 2.74–2.79 Å
O ×8 at 0.0826 0.9889 0.0645; neighbours 4 V at 1.96–2.01 Å
O ×8 at 0.0744 0.4923 0.9000; neighbours 3 V at 1.93–2.04 Å, 2 Na at 2.49–2.67 Å
O ×8 at 0.1724 0.4786 0.2427; neighbours 3 V at 1.92–2.01 Å, 1 Na at 2.91 Å
O ×8 at 0.7299 0.0062 0.0708; neighbours 5 V at 1.96–2.19 Å
Volume 152.2 Å³ per formula unit, formation energy -3276 kJ/mol

Cs2Au2SnS4
Space group Fddd (No. 70), 72 atoms in the conventional cell, origin choice 2
Cell: a = 6.128 Å, b = 14.110 Å, c = 24.295 Å
Cs ×16 at 0.3750 0.3750 0.0573; neighbours 8 S at 3.50–3.92 Å
Sn ×8 at 0.6250 0.6250 0.1250; neighbours 4 S at 2.41 Å
Au ×16 at 0.8750 0.8750 0.3109; neighbours 2 S at 2.31 Å
S ×32 at 0.1664 0.7719 0.3158; neighbours 1 Au at 2.31 Å, 1 Sn at 2.41 Å, 4 Cs at 3.50–3.92 Å
Volume 262.6 Å³ per formula unit, formation energy -695 kJ/mol

BaAl4Se7
Space group Pc (No. 7), 24 atoms in the conventional cell
Cell: a = 7.605 Å, b = 6.491 Å, c = 14.618 Å, β = 121.14 °
Ba ×2 at 0.5651 0.1457 0.5465; neighbours 12 Se at 3.40–4.21 Å
Al ×2 at 0.0075 0.3368 0.2415; neighbours 4 Se at 2.34–2.42 Å
Al ×2 at 0.0009 0.4904 0.5020; neighbours 4 Se at 2.35–2.46 Å
Al ×2 at 0.4929 0.3442 0.2280; neighbours 4 Se at 2.33–2.43 Å
Al ×2 at 0.2372 0.1353 0.7258; neighbours 4 Se at 2.35–2.46 Å
Se ×2 at 0.7865 0.3502 0.0550; neighbours 2 Al at 2.35–2.37 Å, 2 Ba at 3.60–3.65 Å
Se ×2 at 0.0058 0.1375 0.5404; neighbours 2 Al at 2.35 Å, 2 Ba at 3.40–4.21 Å
Se ×2 at 0.3275 0.3926 0.0434; neighbours 2 Al at 2.33–2.36 Å, 2 Ba at 3.49–3.92 Å
Se ×2 at 0.3270 0.4801 0.8079; neighbours 3 Al at 2.40–2.46 Å, 1 Ba at 3.85 Å
Se ×2 at 0.0975 0.9883 0.8223; neighbours 2 Al at 2.34–2.36 Å, 2 Ba at 3.48–4.10 Å
Se ×2 at 0.5652 0.0018 0.7790; neighbours 2 Al at 2.34–2.36 Å, 2 Ba at 3.52–4.03 Å
Se ×2 at 0.8181 0.4735 0.8060; neighbours 3 Al at 2.42–2.46 Å, 1 Ba at 3.88 Å
Volume 308.8 Å³ per formula unit, formation energy -1549 kJ/mol

Mg2Mn3O6
Space group C2/m (No. 12), 22 atoms in the conventional cell
Cell: a = 15.481 Å, b = 2.869 Å, c = 5.358 Å, β = 100.56 °
Mg ×4 at 0.8249 0.0000 0.9109; neighbours 6 O at 2.03–2.11 Å
Mn ×2 at 0.5000 0.5000 0.0000; neighbours 6 O at 2.14–2.33 Å
Mn ×4 at 0.8509 0.5000 0.4103; neighbours 5 O at 1.89–2.07 Å
O ×4 at 0.5929 0.0000 0.9122; neighbours 2 Mg at 2.03 Å, 3 Mn at 2.07–2.14 Å
O ×4 at 0.6028 0.5000 0.3755; neighbours 3 Mn at 1.89–2.33 Å, 1 Mg at 2.06 Å
O ×4 at 0.7314 0.5000 0.7595; neighbours 2 Mn at 2.02 Å, 3 Mg at 2.09 Å
Volume 117.0 Å³ per formula unit, formation energy -2495 kJ/mol

Ce3Co8Si
Space group P6_3/mmc (No. 194), 24 atoms in the conventional cell
Cell: a = 5.054 Å, c = 15.731 Å
Ce ×4 at 0.6667 0.3333 0.0460; neighbours 9 Co at 2.82–3.06 Å, 3 Si at 3.01 Å, 10 Ce at 3.21–5.05 Å
Ce ×2 at 0.6667 0.3333 0.2500; neighbours 18 Co at 2.92–3.20 Å, 8 Ce at 3.21–5.05 Å
Co ×12 at 0.3352 0.1676 0.6250; neighbours 6 Co at 2.44–2.54 Å, 1 Si at 2.45 Å, 5 Ce at 2.82–3.20 Å
Co ×2 at 0.0000 0.0000 0.7500; neighbours 9 Co at 2.45–2.92 Å, 3 Ce at 2.92 Å
Co ×2 at 0.6667 0.3333 0.7500; neighbours 9 Co at 2.44–2.92 Å, 3 Ce at 2.92 Å
Si ×2 at 0.0000 0.0000 0.5000; neighbours 6 Co at 2.45 Å, 6 Ce at 3.01 Å
Volume 174.0 Å³ per formula unit, formation energy -330 kJ/mol